## Relaxed crystal structures (computed, machine-learned potential, ±3 kJ/mol per atom)

Li4VF8
Space group Pnma (No. 62), 52 atoms in the conventional cell
Cell: a = 9.187 Å, b = 9.184 Å, c = 5.490 Å
Li ×8 at 0.3932 0.5805 0.6289; neighbours 6 F at 1.91–2.11 Å
Li ×8 at 0.3694 0.5622 0.1183; neighbours 6 F at 1.88–1.98 Å
V ×4 at 0.3657 0.2500 0.8737; neighbours 8 F at 1.86–2.14 Å
F ×8 at 0.4770 0.1208 0.6568; neighbours 3 Li at 1.95–2.01 Å, 1 V at 1.97 Å
F ×8 at 0.4748 0.1253 0.0944; neighbours 3 Li at 1.94–1.99 Å, 1 V at 1.95 Å
F ×4 at 0.2734 0.7500 0.6240; neighbours 1 V at 1.88 Å, 2 Li at 1.91 Å
F ×4 at 0.2675 0.7500 0.1197; neighbours 1 V at 1.86 Å, 2 Li at 1.96 Å
F ×8 at 0.2645 0.0404 0.8753; neighbours 4 Li at 1.88–2.11 Å, 1 V at 2.14 Å
Volume 115.8 Å³ per formula unit, formation energy -3811 kJ/mol

LiVF3
Space group P2_13 (No. 198), 20 atoms in the conventional cell
Cell: a = 6.003 Å
Li ×4 at 0.5853 0.5853 0.5853; neighbours 6 F at 2.04–2.08 Å
V ×4 at 0.6520 0.1520 0.3480; neighbours 6 F at 2.06–2.09 Å
F ×12 at 0.5137 0.7562 0.8701; neighbours 2 Li at 2.04–2.08 Å, 2 V at 2.06–2.09 Å
Volume 54.1 Å³ per formula unit, formation energy -1429 kJ/mol